Relaxed crystal structures (calculated, ±0.05 eV/atom)

YPdSi
Space group C2/m (No. 12), 12 atoms in the conventional cell
Cell: a = 10.272 Å, b = 4.214 Å, c = 6.923 Å, β = 132.33 °
Y ×4 at 0.9490 0.5000 0.7092; neighbours 6 Si at 2.98–3.29 Å, 6 Pd at 3.01–3.14 Å, 6 Y at 3.41–4.21 Å
Si ×4 at 0.6532 0.5000 0.7067; neighbours 1 Si at 2.44 Å, 3 Pd at 2.45–2.65 Å, 6 Y at 2.98–3.29 Å
Pd ×4 at 0.8173 0.0000 0.8818; neighbours 3 Si at 2.45–2.65 Å, 3 Pd at 2.91–3.47 Å, 6 Y at 3.01–3.14 Å
Volume 55.4 Å³ per formula unit, formation energy -0.988 eV/atom

---

YPd2Si
Space group Pnma (No. 62), 16 atoms in the conventional cell
Cell: a = 7.292 Å, b = 6.894 Å, c = 5.458 Å
Y ×4 at 0.9708 0.2500 0.6409; neighbours 5 Si at 2.94–3.71 Å, 10 Pd at 2.95–3.45 Å, 4 Y at 3.80–3.84 Å
Si ×4 at 0.8770 0.7500 0.8578; neighbours 6 Pd at 2.46–2.59 Å, 5 Y at 2.94–3.71 Å
Pd ×8 at 0.6766 0.5521 0.5940; neighbours 3 Si at 2.46–2.59 Å, 4 Pd at 2.73–3.02 Å, 5 Y at 2.95–3.45 Å
Volume 68.6 Å³ per formula unit, formation energy -1.020 eV/atom

---

YPd2Si2
Space group I4/mmm (No. 139), 10 atoms in the conventional cell
Cell: a = 4.093 Å, c = 9.927 Å
Y ×2 at 0.0000 0.0000 0.0000; neighbours 8 Si at 3.12 Å, 8 Pd at 3.22 Å, 4 Y at 4.09 Å
Si ×4 at 0.0000 0.0000 0.6165; neighbours 1 Si at 2.31 Å, 4 Pd at 2.44 Å, 4 Y at 3.12 Å
Pd ×4 at 0.5000 0.0000 0.7500; neighbours 4 Si at 2.44 Å, 4 Pd at 2.89 Å, 4 Y at 3.22 Å
Volume 83.2 Å³ per formula unit, formation energy -0.977 eV/atom